## Mixtures of solids and their lowest-energy products at 0 K (calculated)

CeF3 + NaF: no products of lower energy found

Ir2S3 + 2 Rh ⟶ 2 Ir + Rh2S3
Formation energies (eV): Ir2S3 -2.26; Rh 0.00; Ir 0.00; Rh2S3 -2.91.
ΔE = 2×(0.00) + 1×(-2.91) − 1×(-2.26) − 2×(0.00) = -0.65 ± 0.2 eV

CdBr2 + HBr: no products of lower energy found

PdBr2 + 2 Rb ⟶ Pd + 2 RbBr
Formation energies (eV): PdBr2 -1.162; Rb 0.000; Pd 0.000; RbBr -4.027.
ΔE = 1×(0.000) + 2×(-4.027) − 1×(-1.162) − 2×(0.000) ≈ -6.89 ± 0.1 eV

* * *

3 Ag2Se + 2 Dy -> 6 Ag + Dy2Se3
Formation energies (eV): Ag2Se -0.429; Dy 0.000; Ag 0.000; Dy2Se3 -10.854.
ΔE = 6×(0.000) + 1×(-10.854) − 3×(-0.429) − 2×(0.000) ≈ -9.57 ± 0.4 eV

PbCl2 + CaCl2: no products of lower energy found

ZrS2 + ThS2: no products of lower energy found

TlCl3 + PrCl3: no products of lower energy found

PdF4 + SmF3: no products of lower energy found

3 Ca3N2 + 3 U -> 6 Ca + 2 UN + Ca3UN4
Formation energies (eV): Ca3N2 -4.216; U 0.000; Ca 0.000; UN -3.080; Ca3UN4 -11.015.
ΔE = 6×(0.000) + 2×(-3.080) + 1×(-11.015) − 3×(-4.216) − 3×(0.000) ≈ -4.53 ± 1.5 eV

TcCl4 + MoCl4: no products of lower energy found

FeBr2 + TlBr -> TlFeBr3
Formation energies (eV): FeBr2 -2.43; TlBr -1.71; TlFeBr3 -4.26.
ΔE = 1×(-4.26) − 1×(-2.43) − 1×(-1.71) = -0.12 ± 0.04 eV

GdBr3 + SrBr2: no products of lower energy found

InF3 + BeF2: no products of lower energy found

* * *

SiSe2 + IrSe2: no products of lower energy found

PtI2 + 2 Rb → Pt + 2 RbI
Formation energies (kJ/mol): PtI2 -33.50; Rb 0.00; Pt 0.00; RbI -333.47.
ΔE = 1×(0.00) + 2×(-333.47) − 1×(-33.50) − 2×(0.00) ≈ -633 ± 10 kJ/mol

Tm2S3 + K2S: no products of lower energy found

IrF3 + Sm → Ir + SmF3
Formation energies (kJ/mol): IrF3 -544; Sm 0; Ir 0; SmF3 -1693.
ΔE = 1×(0) + 1×(-1693) − 1×(-544) − 1×(0) = -1149 ± 10 kJ/mol

ScCl3 + Bi: no products of lower energy found

CrF3 + EuF3: no products of lower energy found

3 SnS2 + Cs2S → SnS + 2 CsSnS3
Formation energies (kJ/mol): SnS2 -149; Cs2S -361; SnS -102; CsSnS3 -423.
ΔE = 1×(-102) + 2×(-423) − 3×(-149) − 1×(-361) = -140 ± 30 kJ/mol

3 CoO + 2 Nd → 3 Co + Nd2O3
Formation energies (kJ/mol): CoO -232.4; Nd 0.0; Co 0.0; Nd2O3 -1806.6.
ΔE = 3×(0.0) + 1×(-1806.6) − 3×(-232.4) − 2×(0.0) ≈ -1109 ± 15 kJ/mol

* * *

3 GeS + 2 Sm → 3 Ge + Sm2S3   -10.11 ± 0.3 eV
EuBr2 + BBr3: no products of lower energy found
Ho2Se3 + Dy2Se3: no products of lower energy found
TaBr5 + GaBr3: no products of lower energy found
EuBr2 + Li: no products of lower energy found
GdBr3 + CdBr2: no products of lower energy found
TlI3 + ZnI2: no products of lower energy found
EuF2 + Al: no products of lower energy found
BaCl2 + Ir: no products of lower energy found
3 PbCl4 + 4 Er → 3 Pb + 4 ErCl3   -29.44 ± 0.4 eV

* * *

BaBr2 + Mg: no products of lower energy found
CeI3 + IrI3: no products of lower energy found
MnO + Ba = Mn + BaO   -159 ± 6 kJ/mol
CoO + Pm2O3: no products of lower energy found
12 P2S5 + 30 Pu = 4 P + 5 P4S3 + 15 Pu2S3   -14638 ± 300 kJ/mol
2 Cs2O + Hf = 4 Cs + HfO2   -444 ± 13 kJ/mol
ZrO2 + WO3: no products of lower energy found
As2S3 + Bi2S3: no products of lower energy found
SrF2 + Pb: no products of lower energy found
HoCl3 + PCl3: no products of lower energy found

* * *

ZrSe2 + CdSe: no products of lower energy found
Tc2O7 + 14 Cs -> 2 Tc + 7 Cs2O   -1315 ± 40 kJ/mol
PtF4 + TaF5: no products of lower energy found
ZrO2 + Ru: no products of lower energy found
PbSe + MoSe2: no products of lower energy found
As2O5 + TiO2 -> TiAs2O7   -39 ± 16 kJ/mol